Relaxed crystal structures (calculated, ±0.05 eV per atom)

### MgCr3InO8
Space group Cm (No. 8), 26 atoms in the conventional cell
Cell: a = 8.679 Å, b = 5.680 Å, c = 8.352 Å, β = 107.83 °
Mg ×2 at 0.0450 0.5000 0.8389; neighbours 4 O at 1.95–2.00 Å
Cr ×2 at 0.2792 0.5000 0.2984; neighbours 4 O at 1.66–1.85 Å
Cr ×2 at 0.1595 0.0000 0.6635; neighbours 4 O at 1.68–1.85 Å
Cr ×2 at 0.4721 0.0000 0.4895; neighbours 6 O at 1.93–2.02 Å
In ×2 at 0.3999 0.0000 0.1172; neighbours 4 O at 1.99–2.11 Å
O ×4 at 0.8929 0.2657 0.2998; neighbours 2 Cr at 1.80–2.02 Å, 1 In at 2.04 Å
O ×2 at 0.1316 0.5000 0.0849; neighbours 1 Cr at 1.85 Å, 1 Mg at 1.96 Å, 1 In at 2.11 Å
O ×4 at 0.0534 0.2671 0.6705; neighbours 2 Cr at 1.78–1.97 Å, 1 Mg at 1.95 Å
O ×2 at 0.1778 0.5000 0.4370; neighbours 2 Cr at 1.66–1.96 Å
O ×2 at 0.2616 0.0000 0.5223; neighbours 2 Cr at 1.68–1.93 Å
O ×2 at 0.3240 0.0000 0.8669; neighbours 1 Cr at 1.85 Å, 1 In at 1.99 Å, 1 Mg at 2.00 Å
Volume 196.0 Å³ per formula unit, formation energy -25.45 eV per formula unit

### CuPO4
Space group Pnma (No. 62), 24 atoms in the conventional cell
Cell: a = 9.784 Å, b = 5.902 Å, c = 5.207 Å
Cu ×4 at 0.3130 0.7500 0.8757; neighbours 4 O at 1.80–1.82 Å
P ×4 at 0.3862 0.2500 0.9557; neighbours 4 O at 1.53 Å
O ×4 at 0.4587 0.7500 0.0862; neighbours 1 P at 1.53 Å, 1 Cu at 1.80 Å
O ×4 at 0.3601 0.2500 0.2453; neighbours 1 P at 1.53 Å, 1 Cu at 1.82 Å
O ×8 at 0.3190 0.0519 0.8112; neighbours 1 P at 1.54 Å, 1 Cu at 1.81 Å
Volume 75.2 Å³ per formula unit, formation energy -9.61 eV per formula unit

### MoP2O8
Space group Pnma (No. 62), 44 atoms in the conventional cell
Cell: a = 10.512 Å, b = 5.197 Å, c = 9.702 Å
Mo ×4 at 0.8024 0.2500 0.8772; neighbours 6 O at 1.66–2.12 Å
P ×4 at 0.5010 0.2500 0.3213; neighbours 4 O at 1.48–1.57 Å
P ×4 at 0.6269 0.7500 0.9586; neighbours 4 O at 1.45–1.59 Å
O ×4 at 0.5181 0.7500 0.0500; neighbours 1 P at 1.45 Å
O ×8 at 0.9171 0.9885 0.7999; neighbours 1 P at 1.52 Å, 1 Mo at 1.97 Å
O ×4 at 0.0695 0.7500 0.9539; neighbours 1 P at 1.48 Å, 1 Mo at 2.12 Å
O ×4 at 0.1017 0.7500 0.7031; neighbours 2 P at 1.57–1.59 Å
O ×4 at 0.2943 0.7500 0.2581; neighbours 1 Mo at 1.66 Å
O ×8 at 0.2195 0.9834 0.5239; neighbours 1 P at 1.56 Å, 1 Mo at 1.90 Å
Volume 132.5 Å³ per formula unit, formation energy -24.09 eV per formula unit

### CdH27Si3C9PBr2
Space group P2_1/c (No. 14), 172 atoms in the conventional cell
Cell: a = 12.745 Å, b = 13.187 Å, c = 12.291 Å, β = 98.27 °
Cd ×4 at 0.1443 0.0100 0.0319; neighbours 1 P at 2.51 Å, 3 Br at 2.53–2.70 Å
Si ×4 at 0.5873 0.0432 0.7973; neighbours 3 C at 1.86 Å, 1 P at 2.27 Å
Si ×4 at 0.8265 0.3838 0.1691; neighbours 3 C at 1.86 Å, 1 P at 2.27 Å
Si ×4 at 0.2407 0.1582 0.2916; neighbours 3 C at 1.86 Å, 1 P at 2.27 Å
P ×4 at 0.7561 0.0017 0.7766; neighbours 3 Si at 2.27 Å, 1 Cd at 2.51 Å
H ×4 at 0.3602 0.6308 0.5250; neighbours 1 C at 1.09 Å
H ×4 at 0.4281 0.4080 0.1728; neighbours 1 C at 1.09 Å
H ×4 at 0.9556 0.8428 0.7239; neighbours 1 C at 1.09 Å
H ×4 at 0.0081 0.1005 0.7720; neighbours 1 C at 1.09 Å
H ×4 at 0.8971 0.7456 0.6362; neighbours 1 C at 1.09 Å
H ×4 at 0.8966 0.8715 0.5876; neighbours 1 C at 1.09 Å
H ×4 at 0.7840 0.0225 0.4923; neighbours 1 C at 1.09 Å
H ×4 at 0.3201 0.6064 0.9882; neighbours 1 C at 1.09 Å
H ×4 at 0.4597 0.6495 0.8706; neighbours 1 C at 1.09 Å
H ×4 at 0.2017 0.8461 0.5282; neighbours 1 C at 1.09 Å
H ×4 at 0.4862 0.8298 0.0900; neighbours 1 C at 1.09 Å
H ×4 at 0.9915 0.6515 0.8606; neighbours 1 C at 1.09 Å
H ×4 at 0.8242 0.2511 0.8080; neighbours 1 C at 1.09 Å
H ×4 at 0.3312 0.2348 0.1453; neighbours 1 C at 1.09 Å
H ×4 at 0.2907 0.7587 0.7920; neighbours 1 C at 1.09 Å
H ×4 at 0.5196 0.8662 0.7963; neighbours 1 C at 1.09 Å
H ×4 at 0.1922 0.2669 0.6061; neighbours 1 C at 1.09 Å
H ×4 at 0.1680 0.6976 0.3233; neighbours 1 C at 1.09 Å
H ×4 at 0.6298 0.2185 0.8646; neighbours 1 C at 1.09 Å
H ×4 at 0.7500 0.6769 0.7969; neighbours 1 C at 1.09 Å
H ×4 at 0.4288 0.1619 0.3817; neighbours 1 C at 1.09 Å
H ×4 at 0.3480 0.2508 0.9411; neighbours 1 C at 1.09 Å
H ×4 at 0.9919 0.0195 0.6565; neighbours 1 C at 1.09 Å
H ×4 at 0.6564 0.6187 0.0267; neighbours 1 C at 1.09 Å
H ×4 at 0.4250 0.4052 0.5692; neighbours 1 C at 1.09 Å
H ×4 at 0.5516 0.4496 0.6287; neighbours 1 C at 1.09 Å
H ×4 at 0.4873 0.9801 0.3993; neighbours 1 C at 1.09 Å
C ×4 at 0.9722 0.4059 0.1862; neighbours 3 H at 1.09 Å, 1 Si at 1.86 Å
C ×4 at 0.7447 0.7450 0.3250; neighbours 3 H at 1.09 Å, 1 Si at 1.86 Å
C ×4 at 0.4058 0.6512 0.6041; neighbours 3 H at 1.09 Å, 1 Si at 1.86 Å
C ×4 at 0.4892 0.5796 0.8381; neighbours 3 H at 1.09 Å, 1 Si at 1.87 Å
C ×4 at 0.2056 0.7437 0.7795; neighbours 3 H at 1.09 Å, 1 Si at 1.86 Å
C ×4 at 0.4725 0.0705 0.1459; neighbours 3 H at 1.09 Å, 1 Si at 1.86 Å
C ×4 at 0.8898 0.8249 0.6597; neighbours 3 H at 1.09 Å, 1 Si at 1.86 Å
C ×4 at 0.2341 0.5973 0.9771; neighbours 3 H at 1.09 Å, 1 Si at 1.87 Å
C ×4 at 0.6488 0.6727 0.0924; neighbours 3 H at 1.09 Å, 1 Si at 1.86 Å
Br ×4 at 0.9847 0.1456 0.0217; neighbours 2 Cd at 2.65–2.70 Å
Br ×4 at 0.7490 0.5431 0.6230; neighbours 1 Cd at 2.53 Å
Volume 511.1 Å³ per formula unit, formation energy -12.46 eV per formula unit

### NaInNbP3O12
Space group R3c (No. 161), 108 atoms in the conventional cell
Cell: a = 8.734 Å, c = 22.038 Å
Na ×6 at 0.3333 0.6667 0.1623; neighbours 6 O at 2.44–2.49 Å
Nb ×6 at 0.3333 0.6667 0.3115; neighbours 6 O at 1.95–2.00 Å
In ×6 at 0.3333 0.6667 0.0213; neighbours 6 O at 2.04–2.10 Å
P ×18 at 0.2906 0.9940 0.2510; neighbours 4 O at 1.49–1.58 Å
O ×18 at 0.2041 0.0054 0.3075; neighbours 1 P at 1.49 Å, 1 In at 2.04 Å
O ×18 at 0.4715 0.3133 0.0271; neighbours 1 P at 1.58 Å, 1 Nb at 1.95 Å
O ×18 at 0.3393 0.4813 0.0807; neighbours 1 P at 1.50 Å, 1 In at 2.10 Å, 1 Na at 2.44 Å
O ×18 at 0.2969 0.8191 0.2520; neighbours 1 P at 1.56 Å, 1 Nb at 2.00 Å, 1 Na at 2.49 Å
Volume 242.6 Å³ per formula unit, formation energy -45.71 eV per formula unit

### TlSr2Cu2YO7
Space group Pmm2 (No. 25), 13 atoms in the conventional cell
Cell: a = 3.782 Å, b = 11.920 Å, c = 3.799 Å
Sr ×2 at 0.0000 0.7911 0.5102; neighbours 9 O at 2.51–2.79 Å
Y ×1 at 0.0000 0.5000 0.5080; neighbours 8 O at 2.38 Å
Tl ×1 at 0.5000 0.0000 0.0730; neighbours 6 O at 2.07–3.08 Å
Cu ×2 at 0.5000 0.6369 0.0080; neighbours 5 O at 1.90–2.28 Å
O ×2 at 0.0000 0.6203 0.0084; neighbours 2 Cu at 1.90 Å, 2 Y at 2.38 Å, 2 Sr at 2.78 Å
O ×2 at 0.5000 0.6208 0.5079; neighbours 2 Cu at 1.91 Å, 2 Y at 2.38 Å, 2 Sr at 2.77 Å
O ×1 at 0.0000 0.0000 0.4331; neighbours 4 Tl at 2.33–3.08 Å, 2 Sr at 2.51 Å
O ×2 at 0.5000 0.8284 0.9884; neighbours 1 Tl at 2.07 Å, 1 Cu at 2.28 Å, 4 Sr at 2.66–2.78 Å
Volume 171.3 Å³ per formula unit, formation energy -28.38 eV per formula unit